CaCoSi2O7 polymorphs (calculated, machine-learned potential, ±1.7 kcal/mol)

A) Cmm2, 153.1 Å³ per formula unit, energy above the lowest 0.4 kcal/mol
   Ca: 8 O at 2.21–2.86 Å
   Co: 4 O at 1.79 Å
   Si: 4 O at 1.56–1.68 Å
   O: 1 to 2 Si at 1.56–1.68 Å, 0 to 1 Co at 1.79 Å, 0 to 2 Ca at 2.21–2.86 Å
B) P2, 157.6 Å³ per formula unit, energy above the lowest 0.0 kcal/mol
   Ca: 8 O at 2.16–2.96 Å
   Co: 4 O at 1.80–1.84 Å
   Si: 4 O at 1.56–1.70 Å
   O: 1 to 2 Si at 1.56–1.70 Å, 0 to 1 Co at 1.80–1.84 Å, 0 to 2 Ca at 2.16–2.96 Å


CaCr2F12 polymorphs (±10 kJ/mol)

A) P-1, 198.1 Å³ per formula unit, relative energy 0.0 kJ/mol
   Ca: 6 F at 2.24–2.27 Å
   Cr: 6 F at 1.69–1.84 Å
   F: 1 Cr at 1.69 Å
   F: 1 Cr at 1.83 Å, 1 Ca at 2.27 Å
   F: 1 Cr at 1.72 Å
   F: 1 Cr at 1.84 Å, 1 Ca at 2.24 Å
   F: 1 Cr at 1.70 Å
   F: 1 Cr at 1.83 Å, 1 Ca at 2.26 Å

B) P-1, 200.4 Å³ per formula unit, relative energy 1.4 kJ/mol
   Ca: 6 F at 2.25–2.27 Å
   Cr: 6 F at 1.69–1.85 Å
   F: 1 Cr at 1.71 Å
   F: 1 Cr at 1.85 Å, 1 Ca at 2.25 Å
   F: 1 Cr at 1.69 Å
   F: 1 Cr at 1.81 Å, 1 Ca at 2.27 Å
   F: 1 Cr at 1.71 Å
   F: 1 Cr at 1.84 Å, 1 Ca at 2.25 Å


CaCr3F6 polymorphs (±7 meV/atom)

1) P-1, 150.5 Å³ per formula unit, energy above the lowest 82 meV/atom; a = 3.417 Å, b = 6.885 Å, c = 6.890 Å, α = 68.9 °, β = 87.8 °, γ = 84.4 °
   Ca: 6 F at 2.24–2.27 Å
   Cr: 2 to 4 F at 1.99–2.02 Å
   F: 1 to 2 Cr at 1.99–2.02 Å, 0 to 2 Ca at 2.24–2.27 Å
2) Pm, 151.4 Å³ per formula unit, energy above the lowest 0 meV/atom; a = 6.467 Å, b = 3.445 Å, c = 7.096 Å, β = 106.7 °
   Ca: 7 F at 2.23–2.84 Å
   Cr: 3 to 4 F at 1.92–2.31 Å
   F: 1 to 3 Cr at 1.92–2.31 Å, 0 to 2 Ca at 2.23–2.84 Å


CaCr4S8 polymorphs (±8 kJ/mol)

a) R-3m, 249.3 Å³ per formula unit, relative energy 63.3 kJ/mol; a = 7.194 Å, c = 16.688 Å
   Ca (0.000, 0.000, 0.000): 6 S at 2.66 Å
   Cr (0.000, 0.000, 0.500): 6 S at 2.34 Å
   Cr (0.167, 0.333, 0.333): 6 S at 2.41 Å
   S (0.301, 0.151, 0.416): 3 Cr at 2.34–2.41 Å, 1 Ca at 2.66 Å
   S (0.000, 0.000, 0.260): 3 Cr at 2.41 Å

b) R3m, 260.6 Å³ per formula unit, relative energy 0.0 kJ/mol; a = 6.771 Å, c = 19.691 Å
   Ca (0.000, 0.000, 0.497): 6 S at 2.76 Å
   Cr (0.647, 0.823, 0.334): 6 S at 2.35–2.40 Å
   Cr (0.333, 0.667, 0.665): 6 S at 2.35–2.36 Å
   S (0.338, 0.169, 0.399): 3 Cr at 2.35–2.40 Å, 1 Ca at 2.76 Å
   S (0.168, 0.832, 0.596): 3 Cr at 2.36 Å, 1 Ca at 2.77 Å
   S (0.333, 0.667, 0.409): 3 Cr at 2.35 Å
   S (0.667, 0.333, 0.607): 3 Cr at 2.39 Å